## Crystal structure (computed, ±3 kJ/mol per atom)

### Cu2PO5
Space group P2_1/c (No. 14), 32 atoms in the conventional cell
Cell: a = 5.625 Å, b = 8.366 Å, c = 9.779 Å, β = 124.88 °
Cu ×4 at 0.7490 0.0052 0.4964; neighbours 5 O at 1.81–2.42 Å
Cu ×4 at 0.6781 0.8907 0.1483; neighbours 5 O at 1.93–2.09 Å
P ×4 at 0.2861 0.7498 0.2740; neighbours 4 O at 1.50–1.59 Å
O ×4 at 0.8875 0.9130 0.3870; neighbours 3 Cu at 1.81–1.93 Å
O ×4 at 0.4533 0.6154 0.4049; neighbours 1 P at 1.55 Å, 2 Cu at 1.96–1.98 Å
O ×4 at 0.3762 0.9141 0.3737; neighbours 1 P at 1.59 Å, 2 Cu at 1.88 Å
O ×4 at 0.3758 0.7538 0.1561; neighbours 1 P at 1.50 Å, 2 Cu at 2.09–2.42 Å
O ×4 at 0.0370 0.2701 0.8101; neighbours 1 P at 1.52 Å, 1 Cu at 1.95 Å
Volume 94.4 Å³ per formula unit, formation energy -1145 kJ/mol